Relaxed crystal structures (computed, ±0.05 eV/atom)

### LiNb2Te4Cl10O
Space group P1 (No. 1), 18 atoms in the conventional cell
Cell: a = 6.214 Å, b = 8.849 Å, c = 9.106 Å, α = 78.41 °, β = 82.46 °, γ = 72.60 °
Li ×1 at 0.2972 0.0271 0.4402
Nb ×1 at 0.5094 0.6431 0.6376
Nb ×1 at 0.4890 0.3754 0.3656
Te ×1 at 0.1913 0.8903 0.1536
Te ×1 at 0.0883 0.1863 0.9807
Te ×1 at 0.8874 0.8101 0.0163
Te ×1 at 0.8060 0.0995 0.8293
Cl ×1 at 0.4381 0.1753 0.2162
Cl ×1 at 0.3464 0.4921 0.8312
Cl ×1 at 0.8531 0.2011 0.4091
Cl ×1 at 0.1181 0.5255 0.3075
Cl ×1 at 0.6315 0.5038 0.1430
Cl ×1 at 0.3433 0.2097 0.5772
Cl ×1 at 0.8713 0.4828 0.6888
Cl ×1 at 0.6501 0.8090 0.4299
Cl ×1 at 0.1402 0.8087 0.5742
Cl ×1 at 0.5219 0.8236 0.7941
O ×1 at 0.5024 0.5081 0.4913
Volume 466.7 Å³ per formula unit, formation energy -1.224 eV/atom

### ZrMo2
Space group Fmmm (No. 69), 12 atoms in the conventional cell
Cell: a = 3.213 Å, b = 4.744 Å, c = 13.625 Å
Zr ×4 at 0.5000 0.0000 0.5000
Mo ×8 at 0.0000 0.0000 0.3253
Volume 51.9 Å³ per formula unit, formation energy 0.088 eV/atom